# Relaxed crystal structures (computed, machine-learned potential, ±5 kJ/mol per atom)

### MgMoW2Se4S2
Space group P1 (No. 1), 10 atoms in the conventional cell
Cell: a = 3.232 Å, b = 3.232 Å, c = 32.489 Å, α = 87.85 °, β = 87.56 °, γ = 60.00 °
Mg ×1 at 0.4277 0.1205 0.4527; neighbours 1 S at 2.73 Å, 1 Se at 2.90 Å
Mo ×1 at 0.5321 0.1911 0.1269; neighbours 6 Se at 2.51 Å
W ×1 at 0.0505 0.7566 0.5944; neighbours 6 Se at 2.52 Å
W ×1 at 0.8012 0.4857 0.3208; neighbours 6 S at 2.42 Å
Se ×1 at 0.8819 0.5356 0.0752; neighbours 3 Mo at 2.51 Å
Se ×1 at 0.4005 0.1014 0.5421; neighbours 3 W at 2.52 Å, 1 Mg at 2.90 Å
Se ×1 at 0.8489 0.5132 0.1787; neighbours 3 Mo at 2.51 Å
Se ×1 at 0.3673 0.0786 0.6464; neighbours 3 W at 2.52 Å
S ×1 at 0.4527 0.1421 0.3684; neighbours 3 W at 2.42 Å, 1 Mg at 2.73 Å
S ×1 at 0.4830 0.1627 0.2734; neighbours 3 W at 2.42 Å
Volume 293.7 Å³ per formula unit, formation energy -612 kJ/mol

### TmTa3
Space group Fm-3m (No. 225), 16 atoms in the conventional cell
Cell: a = 6.806 Å
Tm ×4 at 0.0000 0.5000 0.5000; neighbours 14 Ta at 2.95–3.40 Å
Ta ×8 at 0.7500 0.7500 0.2500; neighbours 4 Tm at 2.95 Å, 10 Ta at 2.95–3.40 Å
Ta ×4 at 0.5000 0.5000 0.5000; neighbours 8 Ta at 2.95 Å, 6 Tm at 3.40 Å
Volume 78.8 Å³ per formula unit, formation energy 127 kJ/mol

### Sc2AlTl
Space group Cmmm (No. 65), 8 atoms in the conventional cell
Cell: a = 6.275 Å, b = 8.335 Å, c = 3.179 Å
Sc ×4 at 0.2500 0.2500 0.5000; neighbours 4 Tl at 3.05 Å, 4 Al at 3.05 Å, 6 Sc at 3.14–4.17 Å
Al ×2 at 0.5000 0.0000 0.0000; neighbours 8 Sc at 3.05 Å, 2 Tl at 3.14 Å
Tl ×2 at 0.0000 0.0000 0.0000; neighbours 8 Sc at 3.05 Å, 2 Al at 3.14 Å, 2 Tl at 3.18 Å
Volume 83.1 Å³ per formula unit, formation energy -156 kJ/mol

### Tb2Y2O5
Space group Pmm2 (No. 25), 9 atoms in the conventional cell
Cell: a = 3.895 Å, b = 3.902 Å, c = 10.569 Å
Tb ×1 at 0.5000 0.5000 0.2362; neighbours 6 O at 2.13–2.64 Å
Tb ×1 at 0.5000 0.5000 0.7966; neighbours 4 O at 2.12–2.19 Å
Y ×1 at 0.0000 0.0000 0.0155; neighbours 8 O at 2.31–2.45 Å
Y ×1 at 0.0000 0.0000 0.4904; neighbours 2 O at 2.15 Å
O ×1 at 0.5000 0.0000 0.1557; neighbours 2 Tb at 2.13 Å, 2 Y at 2.45 Å
O ×1 at 0.5000 0.0000 0.8916; neighbours 2 Tb at 2.19 Å, 2 Y at 2.35 Å
O ×1 at 0.0000 0.5000 0.4046; neighbours 2 Y at 2.15 Å, 2 Tb at 2.64 Å
O ×1 at 0.0000 0.5000 0.1327; neighbours 2 Tb at 2.23 Å, 2 Y at 2.31 Å
O ×1 at 0.0000 0.5000 0.8768; neighbours 2 Tb at 2.12 Å, 2 Y at 2.44 Å
Volume 160.6 Å³ per formula unit, formation energy -2903 kJ/mol

### NaCe4N2I7
Space group Pna2_1 (No. 33), 56 atoms in the conventional cell
Cell: a = 13.908 Å, b = 10.869 Å, c = 11.884 Å
Na ×4 at 0.4083 0.5489 0.2544; neighbours 6 I at 2.99–3.38 Å
Ce ×4 at 0.0888 0.6250 0.3144; neighbours 2 N at 2.34 Å, 7 I at 3.20–4.11 Å
Ce ×4 at 0.5880 0.1251 0.0784; neighbours 2 N at 2.32–2.35 Å, 6 I at 3.21–3.74 Å
Ce ×4 at 0.8939 0.4118 0.3169; neighbours 2 N at 2.31 Å, 5 I at 3.13–3.99 Å
Ce ×4 at 0.4122 0.8855 0.0527; neighbours 2 N at 2.30–2.33 Å, 6 I at 3.16–3.97 Å
I ×4 at 0.7613 0.6034 0.8257; neighbours 1 Na at 3.00 Å, 4 Ce at 3.24–3.99 Å
I ×4 at 0.2976 0.8103 0.3001; neighbours 1 Na at 3.28 Å, 5 Ce at 3.31–4.11 Å
I ×4 at 0.9690 0.8148 0.7934; neighbours 1 Na at 3.10 Å, 3 Ce at 3.13–3.85 Å
I ×4 at 0.7701 0.3724 0.0824; neighbours 4 Ce at 3.30–3.74 Å
I ×4 at 0.0201 0.8540 0.4632; neighbours 1 Na at 3.11 Å, 2 Ce at 3.20 Å
I ×4 at 0.0577 0.8282 0.1123; neighbours 1 Na at 2.99 Å, 2 Ce at 3.16–3.29 Å
I ×4 at 0.2439 0.0798 0.5349; neighbours 4 Ce at 3.27–4.08 Å, 1 Na at 3.38 Å
N ×4 at 0.9972 0.5066 0.1899; neighbours 4 Ce at 2.32 Å
N ×4 at 0.0046 0.4890 0.9413; neighbours 4 Ce at 2.30–2.35 Å
Volume 449.1 Å³ per formula unit, formation energy -2345 kJ/mol

### DyFe2Al10
Space group Cmcm (No. 63), 52 atoms in the conventional cell
Cell: a = 8.890 Å, b = 10.100 Å, c = 8.952 Å
Dy ×4 at 0.5000 0.6261 0.7500; neighbours 16 Al at 3.09–3.63 Å, 4 Fe at 3.39 Å
Al ×8 at 0.5000 0.8744 0.5481; neighbours 8 Al at 2.55–2.99 Å, 2 Fe at 2.59 Å, 1 Dy at 3.09 Å
Al ×8 at 0.2270 0.0000 0.5000; neighbours 2 Fe at 2.53 Å, 8 Al at 2.68–2.81 Å, 2 Dy at 3.27 Å
Al ×8 at 0.5000 0.6569 0.0972; neighbours 8 Al at 2.55–2.89 Å, 2 Fe at 2.57 Å, 2 Dy at 3.12–3.17 Å
Al ×8 at 0.7253 0.8605 0.7500; neighbours 2 Fe at 2.51 Å, 8 Al at 2.58–2.80 Å, 2 Dy at 3.10–3.63 Å
Al ×8 at 0.3486 0.1290 0.7500; neighbours 9 Al at 2.58–2.99 Å, 2 Fe at 2.70 Å, 1 Dy at 3.10 Å
Fe ×8 at 0.7500 0.7500 0.5000; neighbours 10 Al at 2.51–2.70 Å, 2 Dy at 3.39 Å
Volume 200.9 Å³ per formula unit, formation energy -431 kJ/mol


# Relaxed crystal structure (±0.03 eV per atom)

LiFe2F5
Space group P1 (No. 1), 16 atoms in the conventional cell
Cell: a = 5.246 Å, b = 5.865 Å, c = 7.403 Å, α = 109.48 °, β = 90.47 °, γ = 115.60 °
Li ×1 at 0.6223 0.0439 0.9727; neighbours 4 F at 1.77–1.97 Å
Li ×1 at 0.5685 0.9579 0.5201; neighbours 4 F at 1.79–2.02 Å
Fe ×1 at 0.8068 0.6355 0.1257; neighbours 6 F at 1.94–2.13 Å
Fe ×1 at 0.8054 0.6215 0.6217; neighbours 6 F at 2.02–2.13 Å
Fe ×1 at 0.1727 0.3669 0.3779; neighbours 6 F at 1.94–2.15 Å
Fe ×1 at 0.1902 0.3813 0.8796; neighbours 6 F at 2.01–2.14 Å
F ×1 at 0.8178 0.9947 0.7473; neighbours 2 Li at 1.97–2.02 Å, 2 Fe at 2.04–2.14 Å
F ×1 at 0.1993 0.7401 0.5320; neighbours 1 Li at 1.83 Å, 2 Fe at 2.04–2.07 Å
F ×1 at 0.6089 0.6308 0.3728; neighbours 1 Li at 1.97 Å, 3 Fe at 2.11–2.15 Å
F ×1 at 0.5326 0.7579 0.0379; neighbours 1 Li at 1.77 Å, 2 Fe at 2.05–2.07 Å
F ×1 at 0.9653 0.5813 0.8599; neighbours 3 Fe at 2.02–2.12 Å
F ×1 at 0.9791 0.3664 0.1252; neighbours 1 Li at 1.96 Å, 3 Fe at 2.12–2.14 Å
F ×1 at 0.4560 0.2610 0.9692; neighbours 1 Li at 1.83 Å, 2 Fe at 2.01–2.08 Å
F ×1 at 0.3776 0.4091 0.6411; neighbours 3 Fe at 2.05–2.10 Å
F ×1 at 0.7753 0.2530 0.4650; neighbours 1 Li at 1.79 Å, 2 Fe at 2.02–2.08 Å
F ×1 at 0.1223 0.9989 0.2521; neighbours 2 Fe at 1.94 Å
Volume 95.3 Å³ per formula unit, formation energy -20.82 eV per formula unit